# Crystal structures (calculated, ±0.05 eV per atom)

Tl2Co3NiSe4
Space group P-4m2 (No. 115), 10 atoms in the conventional cell
Cell: a = 3.808 Å, c = 13.607 Å
Tl ×2 at 0.5000 0.0000 0.2547; neighbours 8 Se at 3.30–3.40 Å
Co ×1 at 0.0000 0.0000 0.0000; neighbours 4 Se at 2.35 Å
Co ×1 at 0.0000 0.0000 0.5000; neighbours 4 Se at 2.38 Å
Co ×1 at 0.5000 0.5000 0.0000; neighbours 4 Se at 2.35 Å
Ni ×1 at 0.5000 0.5000 0.5000; neighbours 4 Se at 2.38 Å
Se ×2 at 0.0000 0.5000 0.3946; neighbours 2 Ni at 2.38 Å, 2 Co at 2.38 Å, 4 Tl at 3.30 Å
Se ×2 at 0.5000 0.0000 0.8982; neighbours 4 Co at 2.35 Å, 4 Tl at 3.40 Å
Volume 197.3 Å³ per formula unit, formation energy -2.89 eV per formula unit

CoNiSi
Space group Pnma (No. 62), 12 atoms in the conventional cell
Cell: a = 5.009 Å, b = 3.666 Å, c = 7.021 Å
Co ×4 at 0.0397 0.2500 0.7931; neighbours 5 Si at 2.32–2.55 Å, 6 Ni at 2.56–2.66 Å, 2 Co at 2.58 Å
Si ×4 at 0.2124 0.2500 0.1130; neighbours 5 Ni at 2.29–2.75 Å, 5 Co at 2.32–2.55 Å
Ni ×4 at 0.1672 0.2500 0.4376; neighbours 5 Si at 2.29–2.75 Å, 6 Co at 2.56–2.66 Å, 2 Ni at 2.63 Å
Volume 32.2 Å³ per formula unit, formation energy -1.38 eV per formula unit

---

# MgCo4Ni2O8 polymorphs (±7 meV/atom)

1) P-1, 144.6 Å³ per formula unit, energy above the lowest 29 meV/atom
   Mg: 6 O at 2.00–2.12 Å
   Co: 6 O at 1.88–2.36 Å
   Ni: 6 O at 1.84–2.25 Å
   O: 1 to 2 Ni at 1.84–2.25 Å, 2 to 4 Co at 1.88–2.36 Å, 0 to 1 Mg at 2.00–2.12 Å

2) Imm2, 152.3 Å³ per formula unit, energy above the lowest 89 meV/atom
   Mg: 4 O at 1.90–1.99 Å
   Co: 5 to 6 O at 1.82–2.25 Å
   Ni: 6 O at 2.02–2.23 Å
   O: 0 to 1 Mg at 1.90–1.99 Å, 1 to 2 Ni at 2.02–2.23 Å, 2 to 3 Co at 1.82–2.25 Å

3) C2/m, 143.8 Å³ per formula unit, energy above the lowest 0 meV/atom
   Mg: 6 O at 2.04–2.06 Å
   Co: 4 to 6 O at 1.84–2.20 Å
   Ni: 6 O at 1.93–2.16 Å
   O: 2 to 3 Co at 1.84–2.20 Å, 0 to 1 Mg at 2.04–2.06 Å, 1 to 2 Ni at 1.93–2.16 Å

4) Cm, 168.7 Å³ per formula unit, energy above the lowest 324 meV/atom
   Mg: 4 O at 1.99–2.02 Å
   Co: 4 to 5 O at 1.89–2.08 Å, 0 to 1 Co at 2.50 Å
   Ni: 4 O at 1.87 Å
   O: 0 to 2 Ni at 1.87 Å, 1 to 3 Co at 1.89–2.08 Å, 0 to 1 Mg at 1.99–2.02 Å

---

# Co2NiN2 polymorphs (±3 kJ/mol)

a) R-3m, 48.7 Å³ per formula unit, energy above the lowest 12.3 kJ/mol
   Co: 3 N at 1.81 Å
   Ni: 2 N at 1.81 Å
   N: 3 Co at 1.81 Å, 1 Ni at 1.81 Å
b) I4/mmm, 45.4 Å³ per formula unit, energy above the lowest 0.0 kJ/mol
   Co: 5 N at 1.94–1.99 Å, 4 Co at 2.57 Å
   Ni: 2 N at 1.81 Å
   N: 1 Ni at 1.81 Å, 5 Co at 1.94–1.99 Å